## Relaxed crystal structures (calculated, machine-learned potential, ±0.7 kcal/mol per atom)

### Ba3CaSb2O9
Space group C2/c (No. 15), 60 atoms in the conventional cell
Cell: a = 5.980 Å, b = 10.331 Å, c = 14.822 Å, β = 91.91 °
Ba ×4 at 0.5000 0.5066 0.7500; neighbours 12 O at 2.69–3.41 Å
Ba ×8 at 0.4899 0.8330 0.4077; neighbours 12 O at 2.79–3.43 Å
Ca ×4 at 0.5000 0.5000 0.5000; neighbours 6 O at 2.25–2.28 Å
Sb ×8 at 0.5200 0.8340 0.6544; neighbours 6 O at 1.92–2.10 Å
O ×8 at 0.2831 0.2374 0.2370; neighbours 2 Sb at 2.04–2.10 Å, 4 Ba at 2.83–3.28 Å
O ×8 at 0.5441 0.6725 0.5918; neighbours 1 Sb at 1.92 Å, 1 Ca at 2.25 Å, 4 Ba at 2.79–3.20 Å
O ×8 at 0.2211 0.0889 0.3962; neighbours 1 Sb at 1.92 Å, 1 Ca at 2.26 Å, 4 Ba at 2.69–3.43 Å
O ×8 at 0.6941 0.9113 0.9282; neighbours 1 Sb at 1.92 Å, 1 Ca at 2.28 Å, 4 Ba at 2.82–3.41 Å
O ×4 at 0.5000 0.0192 0.2500; neighbours 2 Sb at 2.08 Å, 4 Ba at 3.00–3.03 Å
Volume 228.8 Å³ per formula unit, formation energy -932 kcal/mol

### BaCaSmSbO6
Space group P222 (No. 16), 40 atoms in the conventional cell
Cell: a = 8.301 Å, b = 8.320 Å, c = 8.336 Å
Ba ×1 at 0.5000 0.5000 0.5000; neighbours 12 O at 2.83–3.10 Å
Ba ×1 at 0.0000 0.0000 0.0000; neighbours 12 O at 2.83–3.02 Å
Ba ×1 at 0.5000 0.5000 0.0000; neighbours 12 O at 2.66–3.50 Å
Ba ×1 at 0.0000 0.5000 0.5000; neighbours 12 O at 2.64–3.24 Å
Ca ×1 at 0.0000 0.0000 0.5000; neighbours 8 O at 2.44–2.81 Å
Ca ×1 at 0.0000 0.5000 0.0000; neighbours 8 O at 2.39–3.09 Å
Ca ×1 at 0.5000 0.0000 0.0000; neighbours 8 O at 2.42–2.98 Å
Ca ×1 at 0.5000 0.0000 0.5000; neighbours 8 O at 2.40–3.15 Å
Sm ×4 at 0.2491 0.2463 0.2491; neighbours 6 O at 2.24–2.31 Å
Sb ×4 at 0.7520 0.7567 0.7493; neighbours 6 O at 1.97–2.00 Å
O ×4 at 0.2113 0.2634 0.5160; neighbours 1 Sb at 1.98 Å, 1 Sm at 2.25 Å, 2 Ba at 2.64–3.10 Å, 1 Ca at 2.81 Å
O ×4 at 0.2858 0.5206 0.2360; neighbours 1 Sb at 1.99 Å, 1 Sm at 2.31 Å, 3 Ba at 2.66–3.24 Å, 1 Ca at 3.09 Å
O ×4 at 0.5190 0.2014 0.2945; neighbours 1 Sb at 2.00 Å, 1 Sm at 2.30 Å, 2 Ca at 2.40–2.98 Å, 2 Ba at 3.02–3.50 Å
O ×4 at 0.2973 0.2083 0.9804; neighbours 1 Sb at 1.99 Å, 1 Sm at 2.30 Å, 1 Ca at 2.42 Å, 2 Ba at 2.96–3.02 Å
O ×4 at 0.1929 0.9849 0.2791; neighbours 1 Sb at 1.97 Å, 1 Sm at 2.24 Å, 2 Ca at 2.44–3.15 Å, 1 Ba at 2.83 Å
O ×4 at 0.9810 0.2926 0.1968; neighbours 1 Sb at 2.00 Å, 1 Sm at 2.30 Å, 1 Ca at 2.39 Å, 2 Ba at 2.94–3.06 Å
Volume 143.9 Å³ per formula unit, formation energy -679 kcal/mol

### BaCaSmSbO6
Space group F-43m (No. 216), 40 atoms in the conventional cell
Cell: a = 8.399 Å
Ba ×4 at 0.7500 0.7500 0.7500; neighbours 12 O at 2.97 Å
Ca ×4 at 0.7500 0.7500 0.2500; neighbours 12 O at 2.97 Å
Sm ×4 at 0.5000 0.0000 0.5000; neighbours 6 O at 2.24 Å
Sb ×4 at 0.0000 0.0000 0.5000; neighbours 6 O at 1.96 Å
O ×24 at 0.2662 0.5000 0.5000; neighbours 1 Sb at 1.96 Å, 1 Sm at 2.24 Å, 2 Ca at 2.97 Å, 2 Ba at 2.97 Å
Volume 148.1 Å³ per formula unit, formation energy -661 kcal/mol
Same arrangement of atoms: KTbEuWO6, BaInHfTiO6, NaSrDyWO6, SrMgNdWO6

### BaCaSmSbO6
Space group P-1 (No. 2), 20 atoms in the conventional cell
Cell: a = 5.867 Å, b = 5.867 Å, c = 8.372 Å, α = 90.00 °, β = 90.10 °, γ = 90.11 °
Ba ×2 at 0.0148 0.0124 0.2500; neighbours 10 O at 2.69–3.12 Å
Ca ×2 at 0.5177 0.5135 0.2508; neighbours 6 O at 2.41–2.99 Å
Sm ×1 at 0.0000 0.5000 0.0000; neighbours 6 O at 2.24–2.32 Å
Sm ×1 at 0.5000 0.0000 0.5000; neighbours 6 O at 2.24–2.32 Å
Sb ×1 at 0.5000 0.0000 0.0000; neighbours 6 O at 1.96–2.01 Å
Sb ×1 at 0.0000 0.5000 0.5000; neighbours 6 O at 1.96–2.01 Å
O ×2 at 0.2241 0.8104 0.9942; neighbours 1 Sb at 1.96 Å, 1 Sm at 2.24 Å, 2 Ba at 2.69–2.74 Å
O ×2 at 0.7198 0.6802 0.5539; neighbours 1 Sb at 2.01 Å, 1 Sm at 2.32 Å, 2 Ca at 2.43–2.96 Å, 1 Ba at 2.89 Å
O ×2 at 0.6811 0.7209 0.9449; neighbours 1 Sb at 2.01 Å, 1 Sm at 2.32 Å, 2 Ca at 2.43–2.99 Å, 1 Ba at 2.88 Å
O ×2 at 0.1897 0.7759 0.4998; neighbours 1 Sb at 1.96 Å, 1 Sm at 2.24 Å, 2 Ba at 2.71 Å
O ×2 at 0.9271 0.5365 0.2684; neighbours 1 Sb at 2.00 Å, 1 Sm at 2.30 Å, 1 Ca at 2.41 Å, 2 Ba at 2.84–3.12 Å
O ×2 at 0.5317 0.9227 0.2315; neighbours 1 Sb at 2.00 Å, 1 Sm at 2.30 Å, 1 Ca at 2.41 Å, 2 Ba at 2.89–3.08 Å
Volume 144.1 Å³ per formula unit, formation energy -678 kcal/mol

### BaCaTbSbO6
Space group F-43m (No. 216), 40 atoms in the conventional cell
Cell: a = 8.337 Å
Ba ×4 at 0.7500 0.7500 0.2500; neighbours 12 O at 2.95 Å
Ca ×4 at 0.7500 0.7500 0.7500; neighbours 12 O at 2.95 Å
Tb ×4 at 0.5000 0.0000 0.5000; neighbours 6 O at 2.21 Å
Sb ×4 at 0.0000 0.0000 0.5000; neighbours 6 O at 1.96 Å
O ×24 at 0.7645 0.0000 0.5000; neighbours 1 Sb at 1.96 Å, 1 Tb at 2.21 Å, 2 Ba at 2.95 Å, 2 Ca at 2.95 Å
Volume 144.9 Å³ per formula unit, formation energy -671 kcal/mol
Same arrangement of atoms: NaPrZrTiO6, SrSmTiNbO6, NaLaDyMnO6, PrEuHfVO6

### BaCa2Si3O9
Space group P-1 (No. 2), 30 atoms in the conventional cell
Cell: a = 6.670 Å, b = 6.721 Å, c = 9.591 Å, α = 88.31 °, β = 69.67 °, γ = 77.67 °
Ba ×2 at 0.1700 0.9518 0.1510; neighbours 10 O at 2.55–3.34 Å
Ca ×2 at 0.2738 0.7237 0.4896; neighbours 8 O at 2.32–2.88 Å
Ca ×2 at 0.2264 0.4383 0.8275; neighbours 6 O at 2.30–2.48 Å
Si ×2 at 0.2911 0.4413 0.1954; neighbours 4 O at 1.59–1.68 Å
Si ×2 at 0.2312 0.2344 0.4808; neighbours 4 O at 1.58–1.69 Å
Si ×2 at 0.6247 0.0957 0.2225; neighbours 4 O at 1.59–1.68 Å
O ×2 at 0.4828 0.2291 0.1236; neighbours 2 Si at 1.68 Å, 2 Ba at 2.92–3.02 Å
O ×2 at 0.1534 0.5098 0.0894; neighbours 1 Si at 1.59 Å, 2 Ca at 2.33–2.43 Å, 1 Ba at 3.08 Å
O ×2 at 0.3988 0.6137 0.2339; neighbours 1 Si at 1.60 Å, 2 Ca at 2.31–2.38 Å, 1 Ba at 2.72 Å
O ×2 at 0.1371 0.3600 0.3547; neighbours 2 Si at 1.67 Å, 1 Ca at 2.80 Å, 1 Ba at 3.34 Å
O ×2 at 0.0408 0.1376 0.5867; neighbours 1 Si at 1.58 Å, 2 Ca at 2.45–2.88 Å, 1 Ba at 2.55 Å
O ×2 at 0.3371 0.3732 0.5551; neighbours 1 Si at 1.60 Å, 3 Ca at 2.41–2.48 Å
O ×2 at 0.2325 0.7673 0.7379; neighbours 1 Si at 1.60 Å, 2 Ca at 2.32–2.35 Å, 1 Ba at 2.81 Å
O ×2 at 0.2253 0.1017 0.8776; neighbours 1 Si at 1.59 Å, 1 Ca at 2.30 Å, 2 Ba at 2.71–2.84 Å
O ×2 at 0.5733 0.9559 0.6287; neighbours 2 Si at 1.66–1.69 Å, 1 Ca at 2.64 Å, 1 Ba at 3.29 Å
Volume 196.7 Å³ per formula unit, formation energy -1181 kcal/mol